Relaxed crystal structure (computed, from a machine-learned potential, ±0.04 eV per atom)

YPaO4
Space group I4_1/amd (No. 141), 24 atoms in the conventional cell, origin choice 2
Cell: a = 5.341 Å, c = 10.659 Å
Y ×4 at 0.0000 0.2500 0.8750; neighbours 8 O at 2.34 Å
Pa ×4 at 0.5000 0.7500 0.8750; neighbours 8 O at 2.28 Å
O ×16 at 0.2602 0.5000 0.0000; neighbours 2 Pa at 2.28 Å, 2 Y at 2.34 Å
Volume 76.0 Å³ per formula unit, formation energy -24.65 eV per formula unit